Relaxed crystal structure (calculated, from a machine-learned potential, ±0.05 eV/atom)

### LaAgZnAs2
Space group P3m1 (No. 156), 5 atoms in the conventional cell
Cell: a = 4.309 Å, c = 6.962 Å
La ×1 at 0.0000 0.0000 0.9866; neighbours 6 As at 2.99–3.09 Å, 3 Ag at 3.48 Å, 3 Zn at 3.69 Å, 6 La at 4.31 Å
Zn ×1 at 0.6667 0.3333 0.3782; neighbours 4 As at 2.58–2.64 Å, 3 Ag at 3.07 Å, 3 La at 3.69 Å
Ag ×1 at 0.3333 0.6667 0.6368; neighbours 4 As at 2.61–2.69 Å, 3 Zn at 3.07 Å, 3 La at 3.48 Å
As ×1 at 0.3333 0.6667 0.2502; neighbours 3 Zn at 2.64 Å, 1 Ag at 2.69 Å, 3 La at 3.09 Å
As ×1 at 0.6667 0.3333 0.7482; neighbours 1 Zn at 2.58 Å, 3 Ag at 2.61 Å, 3 La at 2.99 Å
Volume 112.0 Å³ per formula unit, formation energy -0.791 eV/atom